Crystal structures (computed, machine-learned potential, ±0.7 kcal/mol per atom)

MgY6Mn6O18
Space group P1 (No. 1), 31 atoms in the conventional cell
Cell: a = 6.116 Å, b = 6.135 Å, c = 11.720 Å, α = 89.94 °, β = 89.15 °, γ = 60.50 °
Y ×1; neighbours 7 O at 2.22–2.54 Å
Y ×1; neighbours 7 O at 2.24–2.41 Å
Y ×1; neighbours 7 O at 2.24–2.40 Å
Y ×1; neighbours 7 O at 2.24–2.54 Å
Y ×1; neighbours 7 O at 2.23–2.40 Å
Y ×1; neighbours 7 O at 2.19–2.37 Å
Mg ×1; neighbours 5 O at 2.00–2.22 Å
Mn ×1; neighbours 5 O at 1.84–2.06 Å
Mn ×1; neighbours 5 O at 1.97–2.26 Å
Mn ×1; neighbours 5 O at 2.03–2.25 Å
Mn ×1; neighbours 5 O at 1.84–2.07 Å
Mn ×1; neighbours 5 O at 1.87–2.09 Å
Mn ×1; neighbours 5 O at 1.89–2.06 Å
O ×1; neighbours 3 Mn at 2.03–2.25 Å, 1 Mg at 2.04 Å, 1 Y at 2.54 Å
O ×1; neighbours 3 Mn at 2.06–2.09 Å, 1 Y at 2.33 Å
O ×1; neighbours 3 Mn at 2.05 Å, 1 Y at 2.40 Å
O ×1; neighbours 3 Mn at 1.92–2.25 Å, 1 Mg at 2.04 Å, 1 Y at 2.54 Å
O ×1; neighbours 3 Mn at 2.01–2.25 Å, 1 Mg at 2.03 Å, 1 Y at 2.37 Å
O ×1; neighbours 3 Mn at 2.05 Å, 1 Y at 2.31 Å
O ×1; neighbours 1 Mn at 1.97 Å, 3 Y at 2.38–2.41 Å
O ×1; neighbours 1 Mn at 1.87 Å, 3 Y at 2.29–2.32 Å
O ×1; neighbours 1 Mn at 1.84 Å, 3 Y at 2.32–2.36 Å
O ×1; neighbours 1 Mn at 2.11 Å, 1 Mg at 2.22 Å, 3 Y at 2.29–2.38 Å
O ×1; neighbours 1 Mg at 2.00 Å, 1 Mn at 2.26 Å, 3 Y at 2.34 Å
O ×1; neighbours 1 Mn at 1.84 Å, 3 Y at 2.32–2.35 Å
O ×1; neighbours 1 Mn at 1.89 Å, 3 Y at 2.25–2.37 Å
O ×1; neighbours 1 Mn at 1.89 Å, 3 Y at 2.28–2.31 Å
O ×1; neighbours 1 Mn at 1.90 Å, 3 Y at 2.23–2.25 Å
O ×1; neighbours 1 Mn at 2.03 Å, 3 Y at 2.22–2.28 Å
O ×1; neighbours 1 Mn at 1.97 Å, 3 Y at 2.19–2.24 Å
O ×1; neighbours 1 Mn at 1.90 Å, 3 Y at 2.23 Å
Volume 382.7 Å³ per formula unit, formation energy -2157 kcal/mol

---

MgY6Mn6O18
Space group Cm (No. 8), 62 atoms in the conventional cell
Cell: a = 6.120 Å, b = 10.839 Å, c = 11.705 Å, β = 91.43 °
Y ×4; neighbours 7 O at 2.27–2.44 Å
Y ×4; neighbours 7 O at 2.22–2.40 Å
Y ×2; neighbours 7 O at 2.19–2.49 Å
Y ×2; neighbours 7 O at 2.13–2.48 Å
Mg ×2; neighbours 4 O at 1.88–2.03 Å
Mn ×2; neighbours 5 O at 1.97–2.39 Å
Mn ×4; neighbours 5 O at 1.87–2.08 Å
Mn ×4; neighbours 5 O at 1.84–2.07 Å
Mn ×2; neighbours 5 O at 2.03–2.23 Å
O ×4; neighbours 3 Mn at 1.99–2.15 Å, 1 Y at 2.39 Å
O ×4; neighbours 3 Mn at 1.89–2.02 Å, 1 Y at 2.42 Å
O ×2; neighbours 3 Mn at 2.08–2.23 Å, 1 Y at 2.13 Å
O ×2; neighbours 1 Mg at 1.88 Å, 3 Mn at 2.07–2.25 Å, 1 Y at 2.32 Å
O ×2; neighbours 1 Mn at 2.03 Å, 3 Y at 2.19–2.22 Å
O ×4; neighbours 1 Mn at 1.99 Å, 1 Mg at 2.03 Å, 3 Y at 2.41–2.48 Å
O ×4; neighbours 1 Mn at 1.87 Å, 3 Y at 2.26–2.29 Å
O ×2; neighbours 1 Mg at 1.90 Å, 3 Y at 2.33–2.42 Å, 1 Mn at 2.39 Å
O ×2; neighbours 1 Mn at 2.06 Å, 3 Y at 2.23–2.27 Å
O ×4; neighbours 1 Mn at 1.84 Å, 3 Y at 2.25–2.49 Å
O ×4; neighbours 1 Mn at 1.95 Å, 3 Y at 2.30–2.32 Å
O ×2; neighbours 1 Mn at 1.97 Å, 3 Y at 2.27–2.38 Å
Volume 388.1 Å³ per formula unit, formation energy -2138 kcal/mol

---

MgZn2Mn4O8
Space group Pmm2 (No. 25), 15 atoms in the conventional cell
Cell: a = 2.963 Å, b = 11.979 Å, c = 5.196 Å
Mg ×1; neighbours 4 O at 1.93 Å
Mn ×2; neighbours 4 O at 2.00–2.09 Å
Mn ×2; neighbours 5 O at 1.92–2.09 Å
Zn ×1; neighbours 4 O at 1.95–2.04 Å
Zn ×1; neighbours 4 O at 1.96 Å
O ×2; neighbours 1 Mg at 1.95 Å, 1 Zn at 1.96 Å, 2 Mn at 2.00 Å
O ×2; neighbours 3 Mn at 2.00–2.09 Å, 1 Zn at 2.04 Å
O ×1; neighbours 2 Mg at 1.93 Å, 2 Zn at 1.96 Å
O ×1; neighbours 2 Zn at 1.95 Å, 2 Mn at 2.09 Å
O ×2; neighbours 3 Mn at 1.92–2.00 Å
Volume 184.4 Å³ per formula unit, formation energy -686 kcal/mol

---

MgZn2Mn4O8
Space group C2/m (No. 12), 30 atoms in the conventional cell
Cell: a = 15.639 Å, b = 2.923 Å, c = 9.239 Å, β = 124.78 °
Mg ×2; neighbours 6 O at 2.05–2.16 Å
Mn ×4; neighbours 5 O at 2.04–2.20 Å
Mn ×4; neighbours 6 O at 1.93–2.29 Å
Zn ×4; neighbours 6 O at 2.06–2.29 Å
O ×4; neighbours 2 Mg at 2.05 Å, 2 Mn at 2.14–2.29 Å, 2 Zn at 2.18 Å
O ×4; neighbours 4 Mn at 2.00–2.20 Å, 1 Mg at 2.16 Å
O ×4; neighbours 2 Mn at 2.04 Å, 3 Zn at 2.06–2.29 Å
O ×4; neighbours 3 Mn at 1.93–2.17 Å, 1 Zn at 2.08 Å
Volume 173.5 Å³ per formula unit, formation energy -695 kcal/mol

---

MgZn6Mn12O24
Space group P1 (No. 1), 43 atoms in the conventional cell
Cell: a = 5.872 Å, b = 6.037 Å, c = 14.687 Å, α = 93.54 °, β = 92.07 °, γ = 117.35 °
Mg ×1; neighbours 6 O at 2.02–2.23 Å
Mn ×1; neighbours 6 O at 1.89–2.38 Å
Mn ×1; neighbours 6 O at 1.90–2.55 Å
Mn ×1; neighbours 6 O at 1.89–2.27 Å
Mn ×1; neighbours 6 O at 1.89–2.29 Å
Mn ×1; neighbours 6 O at 1.94–2.31 Å
Mn ×1; neighbours 6 O at 1.89–2.25 Å
Mn ×1; neighbours 4 O at 2.02–2.08 Å
Mn ×1; neighbours 6 O at 1.91–2.48 Å
Mn ×1; neighbours 6 O at 1.94–2.23 Å
Mn ×1; neighbours 6 O at 1.89–2.48 Å
Mn ×1; neighbours 6 O at 1.90–2.37 Å
Mn ×1; neighbours 4 O at 1.92–2.10 Å
Zn ×1; neighbours 4 O at 1.85–2.12 Å
Zn ×1; neighbours 4 O at 1.96–2.01 Å
Zn ×1; neighbours 6 O at 2.03–2.18 Å
Zn ×1; neighbours 4 O at 1.94–2.09 Å
Zn ×1; neighbours 6 O at 1.95–2.29 Å
Zn ×1; neighbours 4 O at 1.98 Å
O ×1; neighbours 2 Mn at 1.99–2.02 Å, 2 Zn at 2.06–2.29 Å, 1 Mg at 2.16 Å
O ×1; neighbours 3 Mn at 1.90–2.15 Å, 1 Zn at 2.01 Å
O ×1; neighbours 2 Zn at 1.85–1.95 Å, 2 Mn at 1.94 Å
O ×1; neighbours 2 Mn at 1.96–2.55 Å, 2 Zn at 1.96–2.10 Å, 1 Mg at 2.08 Å
O ×1; neighbours 2 Mn at 1.94–1.96 Å, 2 Zn at 2.01–2.17 Å
O ×1; neighbours 3 Mn at 1.89–2.14 Å, 1 Zn at 2.06 Å
O ×1; neighbours 1 Zn at 1.94 Å, 3 Mn at 1.95–2.27 Å
O ×1; neighbours 3 Mn at 1.91–2.08 Å, 1 Zn at 2.13 Å
O ×1; neighbours 4 Mn at 1.95–2.38 Å, 1 Mg at 2.05 Å
O ×1; neighbours 2 Mn at 1.89–2.15 Å, 2 Zn at 1.96–2.03 Å
O ×1; neighbours 2 Mn at 1.91–2.18 Å, 2 Zn at 1.96–2.06 Å
O ×1; neighbours 3 Mn at 1.89–2.07 Å, 1 Zn at 2.18 Å
O ×1; neighbours 3 Mn at 1.90–2.25 Å, 1 Zn at 2.02 Å
O ×1; neighbours 3 Mn at 1.89–2.31 Å, 1 Zn at 1.98 Å
O ×1; neighbours 3 Mn at 1.90–2.23 Å, 1 Zn at 1.98 Å
O ×1; neighbours 3 Mn at 1.91–2.48 Å, 1 Mg at 2.02 Å, 1 Zn at 2.12 Å
O ×1; neighbours 4 Mn at 1.94–2.22 Å
O ×1; neighbours 3 Mn at 1.93–2.00 Å, 1 Zn at 2.09 Å
O ×1; neighbours 3 Mn at 1.93–2.24 Å, 1 Zn at 1.99 Å
O ×1; neighbours 3 Mn at 1.94–2.20 Å, 1 Zn at 1.98 Å
O ×1; neighbours 3 Mn at 1.92–2.48 Å, 1 Mg at 2.08 Å, 1 Zn at 2.13 Å
O ×1; neighbours 3 Mn at 1.91 Å, 1 Zn at 1.98 Å
O ×1; neighbours 3 Mn at 1.89–2.13 Å, 1 Zn at 1.98 Å
O ×1; neighbours 3 Mn at 1.95–2.10 Å, 1 Zn at 2.23 Å, 1 Mg at 2.23 Å
Volume 460.3 Å³ per formula unit, formation energy -1979 kcal/mol

---

MgZn2Mn4O8
Space group P1 (No. 1), 15 atoms in the conventional cell
Cell: a = 5.933 Å, b = 5.974 Å, c = 6.170 Å, α = 118.50 °, β = 110.52 °, γ = 97.21 °
Mg ×1; neighbours 5 O at 1.95–2.12 Å
Mn ×1; neighbours 5 O at 1.91–2.12 Å, 1 Mn at 2.67 Å
Mn ×1; neighbours 6 O at 2.03–2.49 Å
Mn ×1; neighbours 5 O at 2.05–2.23 Å, 2 Mn at 2.67–2.74 Å
Mn ×1; neighbours 6 O at 1.88–2.51 Å, 1 Mn at 2.74 Å
Zn ×1; neighbours 4 O at 1.96–2.09 Å
Zn ×1; neighbours 4 O at 1.92–2.24 Å
O ×1; neighbours 3 Mn at 1.92–2.12 Å, 1 Zn at 1.94 Å
O ×1; neighbours 4 Mn at 1.92–2.51 Å, 1 Mg at 2.03 Å
O ×1; neighbours 2 Mn at 1.93–2.09 Å, 1 Zn at 1.94 Å, 1 Mg at 1.95 Å
O ×1; neighbours 2 Mn at 1.95–2.25 Å, 2 Zn at 2.09–2.24 Å, 1 Mg at 2.12 Å
O ×1; neighbours 3 Mn at 1.91–2.10 Å, 1 Zn at 2.01 Å
O ×1; neighbours 3 Mn at 1.99–2.49 Å, 1 Zn at 2.03 Å, 1 Mg at 2.11 Å
O ×1; neighbours 3 Mn at 1.88–2.29 Å, 1 Zn at 1.92 Å
O ×1; neighbours 2 Mn at 1.96–2.06 Å, 1 Zn at 1.96 Å, 1 Mg at 2.06 Å
Volume 168.2 Å³ per formula unit, formation energy -689 kcal/mol